## Lowest-energy products of mixtures of solids, 0 K (calculated, machine-learned potential)

Pr2Te3 + 3 Ca → 2 Pr + 3 CaTe   -2.76 ± 0.3 eV
CuO + Sc2O3: no products of lower energy found
Tl2O3 + Yb2O3: no products of lower energy found
As2Se3 + 3 Zn → 2 As + 3 ZnSe   -4.83 ± 0.3 eV
CaTe + PtTe2: no products of lower energy found
LaBr3 + CeBr3: no products of lower energy found
AcCl3 + YbCl3: no products of lower energy found
ScF3 + InF3: no products of lower energy found


3 Nb2O5 + 5 Rb = Nb + 5 RbNbO3
Formation energies (eV): Nb2O5 -19.887; Rb 0.000; Nb 0.000; RbNbO3 -13.560.
ΔE = 1×(0.000) + 5×(-13.560) − 3×(-19.887) − 5×(0.000) ≈ -8.14 ± 0.5 eV

PbO + Y2O3: no products of lower energy found

KI + Nb: no products of lower energy found

PdCl2 + Mn = Pd + MnCl2
Formation energies (eV): PdCl2 -1.87; Mn 0.00; Pd 0.00; MnCl2 -5.12.
ΔE = 1×(0.00) + 1×(-5.12) − 1×(-1.87) − 1×(0.00) = -3.25 ± 0.08 eV

PbSe + SrSe: no products of lower energy found

TmN + Ta3N5: no products of lower energy found

FeF2 + ThF4: no products of lower energy found

3 PdCl2 + 2 Ac = 3 Pd + 2 AcCl3
Formation energies (eV): PdCl2 -1.869; Ac 0.000; Pd 0.000; AcCl3 -11.493.
ΔE = 3×(0.000) + 2×(-11.493) − 3×(-1.869) − 2×(0.000) ≈ -17.38 ± 0.2 eV

Ho2Te3 + Mo: no products of lower energy found

PCl3 + Ti = P + TiCl3
Formation energies (eV): PCl3 -3.31; Ti 0.00; P 0.00; TiCl3 -7.49.
ΔE = 1×(0.00) + 1×(-7.49) − 1×(-3.31) − 1×(0.00) = -4.18 ± 0.1 eV


CaO + V: no products of lower energy found

Rh2O3 + 3 Cd = 2 Rh + 3 CdO
Formation energies (eV): Rh2O3 -4.28; Cd 0.00; Rh 0.00; CdO -2.66.
ΔE = 2×(0.00) + 3×(-2.66) − 1×(-4.28) − 3×(0.00) = -3.70 ± 0.16 eV

3 XeF2 + 2 Tb = 3 Xe + 2 TbF3
Formation energies (eV): XeF2 -1.57; Tb 0.00; Xe 0.00; TbF3 -17.60.
ΔE = 3×(0.00) + 2×(-17.60) − 3×(-1.57) − 2×(0.00) = -30.49 ± 0.2 eV

TmBr3 + KBr: no products of lower energy found

Zr3N4 + GdN: no products of lower energy found

CeF4 + Au: no products of lower energy found